## HgMn2C10O10 polymorphs (calculated, machine-learned potential, ±7 meV/atom)

a) P-1, 349.4 Å³ per formula unit, energy above the lowest 0 meV/atom
   Mn: 5 C at 1.83–1.85 Å, 1 Hg at 2.60 Å
   Hg: 2 Mn at 2.60 Å
   C: 1 O at 1.14 Å, 1 Mn at 1.83–1.85 Å
   O: 1 C at 1.14 Å

b) P2_1/c, 354.5 Å³ per formula unit, energy above the lowest 0 meV/atom
   Mn: 5 C at 1.83–1.85 Å, 1 Hg at 2.61 Å
   Hg: 2 Mn at 2.61 Å
   C: 1 O at 1.14 Å, 1 Mn at 1.83–1.85 Å
   O: 1 C at 1.14 Å

---

## Crystal structures (±0.05 eV per atom)

HgCN2
Space group P2_1/c (No. 14), 16 atoms in the conventional cell
Cell: a = 5.542 Å, b = 6.938 Å, c = 6.801 Å, β = 112.33 °
Hg ×4; neighbours 5 N at 2.06–2.80 Å
C ×4; neighbours 2 N at 1.18–1.29 Å
N ×4; neighbours 1 C at 1.29 Å, 2 Hg at 2.06 Å
N ×4; neighbours 1 C at 1.18 Å, 3 Hg at 2.72–2.80 Å
Volume 60.5 Å³ per formula unit, formation energy 2.08 eV per formula unit

---

Mg2CoCr3S8
Space group R-3m (No. 166), 42 atoms in the conventional cell
Cell: a = 7.092 Å, c = 17.361 Å
Mg ×6; neighbours 4 S at 2.38–2.41 Å
Cr ×9; neighbours 6 S at 2.39–2.41 Å
Co ×3; neighbours 6 S at 2.32 Å
S ×6; neighbours 1 Mg at 2.38 Å, 3 Cr at 2.39 Å
S ×18; neighbours 1 Co at 2.32 Å, 2 Cr at 2.41 Å, 1 Mg at 2.41 Å
Volume 252.1 Å³ per formula unit, formation energy -14.76 eV per formula unit

---

Mg14CuSn
Space group P-6m2 (No. 187), 16 atoms in the conventional cell
Cell: a = 6.276 Å, c = 10.129 Å
Mg ×3; neighbours 10 Mg at 3.05–3.18 Å, 2 Cu at 3.14 Å
Mg ×3; neighbours 10 Mg at 3.11–3.20 Å, 2 Sn at 3.14 Å
Mg ×6; neighbours 1 Cu at 3.02 Å, 10 Mg at 3.05–3.20 Å, 1 Sn at 3.18 Å
Mg ×2; neighbours 12 Mg at 3.11–3.14 Å
Cu ×1; neighbours 12 Mg at 3.02–3.14 Å
Sn ×1; neighbours 12 Mg at 3.14–3.18 Å
Volume 345.5 Å³ per formula unit, formation energy -0.09 eV per formula unit

---

## HgCN2 polymorphs (±7 meV/atom)

1) P2_1/c, 60.5 Å³ per formula unit, energy above the lowest 3 meV/atom; a = 5.542 Å, b = 6.938 Å, c = 6.801 Å, β = 112.3 °
   Hg (0.993, 0.887, 0.247): 5 N at 2.06–2.80 Å
   C (0.571, 0.359, 0.724): 2 N at 1.18–1.29 Å
   N (0.178, 0.640, 0.212): 1 C at 1.29 Å, 2 Hg at 2.06 Å
   N (0.659, 0.859, 0.828): 1 C at 1.18 Å, 3 Hg at 2.72–2.80 Å

2) Pbca, 58.2 Å³ per formula unit, energy above the lowest 0 meV/atom; a = 6.481 Å, b = 6.863 Å, c = 10.462 Å
   Hg (0.150, 0.799, 0.126): 4 N at 2.05–2.79 Å
   C (0.665, 0.904, 0.116): 2 N at 1.23 Å
   N (0.928, 0.048, 0.713): 1 C at 1.23 Å, 1 Hg at 2.05 Å
   N (0.736, 0.127, 0.518): 1 C at 1.23 Å, 3 Hg at 2.05–2.79 Å

---

## Ca3Hg polymorphs (±0.6 kcal/mol)

1) Pnma, 138.5 Å³ per formula unit, relative energy 0.0 kcal/mol; a = 8.148 Å, b = 10.030 Å, c = 6.778 Å
   Ca (0.176, 0.060, 0.847): 3 Hg at 3.15–3.45 Å, 11 Ca at 3.74–4.28 Å
   Ca (0.031, 0.250, 0.372): 2 Hg at 3.10–3.16 Å, 12 Ca at 3.84–4.40 Å
   Hg (0.379, 0.250, 0.557): 8 Ca at 3.10–3.45 Å
2) Pm-3m, 128.5 Å³ per formula unit, relative energy 14.1 kcal/mol; a = 5.046 Å
   Ca (0.500, 0.000, 0.000): 4 Hg at 3.57 Å, 8 Ca at 3.57 Å
   Hg (0.500, 0.500, 0.500): 12 Ca at 3.57 Å

---

## CaXHg2 (Fm-3m), X = La, Ce, Eu, Gd and Ho (±1.2 kcal/mol per atom)

compound,a (Å),volume per formula unit (Å³),X–Hg distance (Å),formation energy from the elements (kcal/mol)
CaLaHg2,7.600,109.7,3.29,-60
CaCeHg2,7.547,107.5,3.27,-58
CaEuHg2,7.604,109.9,3.29,-57
CaGdHg2,7.407,101.6,3.21,-57
CaHoHg2,7.348,99.2,3.18,-57

---

## La2CdHg polymorphs (±3 kJ/mol)

A) Fm-3m, 116.4 Å³ per formula unit, energy above the lowest 0.0 kJ/mol; a = 7.750 Å
   La (0.250, 0.250, 0.250): 4 Hg at 3.36 Å, 4 Cd at 3.36 Å, 6 La at 3.87 Å
   Cd (0.500, 0.500, 0.500): 8 La at 3.36 Å
   Hg (0.000, 0.000, 0.000): 8 La at 3.36 Å
B) Imm2, 113.1 Å³ per formula unit, energy above the lowest 22.8 kJ/mol; a = 3.904 Å, b = 5.275 Å, c = 10.980 Å
   La (0.500, 0.500, 0.732): 4 Cd at 3.32 Å, 4 Hg at 3.43–3.75 Å, 6 La at 3.58–3.90 Å
   La (0.500, 0.000, 0.512): 4 Hg at 3.31 Å, 4 Cd at 3.53–3.67 Å, 6 La at 3.58–3.90 Å
   Cd (0.000, 0.000, 0.780): 2 Hg at 2.90 Å, 8 La at 3.32–3.67 Å
   Hg (0.000, 0.500, 0.476): 2 Cd at 2.90 Å, 8 La at 3.31–3.75 Å

---

## T2CdHg (Fm-3m), T = La, Ce, Pm, Ho, Yb and Lu (±0.05 eV/atom)

compound  a (Å)  volume per formula unit (Å³)  formation energy from the elements (eV/atom)
La2CdHg   7.750  116.4                         -0.466
Ce2CdHg   7.654  112.1                         -0.435
Pm2CdHg   7.509  105.8                         -0.494
Ho2CdHg   7.311  97.7                          -0.507
Yb2CdHg   7.474  104.4                         -0.483
Lu2CdHg   7.216  93.9                          -0.468

---

## CdHgO2 polymorphs (±3 kJ/mol)

a) C2/m, 64.5 Å³ per formula unit, relative energy 2.8 kJ/mol; a = 6.017 Å, b = 3.471 Å, c = 6.481 Å, β = 107.6 °
   Cd (0.500, 0.500, 0.000): 6 O at 2.30 Å
   Hg (0.000, 0.500, 0.500): 2 O at 1.96 Å
   O (0.107, 0.500, 0.817): 1 Hg at 1.96 Å, 3 Cd at 2.30 Å

b) C2/m, 59.9 Å³ per formula unit, relative energy 0.0 kJ/mol; a = 5.919 Å, b = 3.438 Å, c = 5.884 Å, β = 90.3 °
   Cd (0.500, 0.500, 0.000): 6 O at 2.30–2.33 Å
   Hg (0.500, 0.000, 0.500): 2 O at 1.99 Å
   O (0.661, 0.000, 0.797): 1 Hg at 1.99 Å, 3 Cd at 2.30–2.33 Å